Coordination of Ti by O alone, 11991 crystal sites (calculated, machine-learned potential)

neighbours  share
6           92%
5           4%
4           3%

* * *

TiEP3O12, E = V, Nb and Ta, space group R3c (No. 161) (±0.03 eV/atom)

compound   a (Å)  c (Å)   volume per formula unit (Å³)  E–O distance (Å)  formation energy (eV/atom)
TiVP3O12   8.461  21.115  218.2                         1.77              -2.546
TiNbP3O12  8.577  21.881  232.4                         1.93              -2.742
TiTaP3O12  8.578  21.891  232.5                         1.93              -2.803